# Relaxed crystal structures (computed, from a machine-learned potential, ±0.03 eV per atom)

Li3TiP2O8
Space group C2/m (No. 12), 28 atoms in the conventional cell
Cell: a = 8.187 Å, b = 5.418 Å, c = 6.093 Å, β = 90.28 °
Li ×4 at 0.6686 0.0000 0.7240; neighbours 4 O at 1.89–2.08 Å
Li ×2 at 0.0000 0.0000 0.5000; neighbours 6 O at 2.03–2.21 Å
Ti ×2 at 0.0000 0.0000 0.0000; neighbours 6 O at 2.02–2.06 Å
P ×4 at 0.6497 0.0000 0.2368; neighbours 4 O at 1.50–1.56 Å
O ×4 at 0.2440 0.0000 0.5626; neighbours 1 P at 1.50 Å, 2 Li at 1.89–2.03 Å
O ×4 at 0.2464 0.0000 0.9728; neighbours 1 P at 1.54 Å, 1 Li at 1.97 Å, 1 Ti at 2.02 Å
O ×8 at 0.5330 0.2276 0.2330; neighbours 1 P at 1.56 Å, 1 Ti at 2.06 Å, 2 Li at 2.08–2.21 Å
Volume 135.1 Å³ per formula unit, formation energy -38.60 eV per formula unit

---

Li3Ti2P3O12
Space group C2/c (No. 15), 80 atoms in the conventional cell
Cell: a = 11.618 Å, b = 12.447 Å, c = 6.420 Å, β = 115.71 °
Li ×4 at 0.0000 0.0441 0.2500; neighbours 6 O at 2.22–2.42 Å
Li ×4 at 0.0000 0.2897 0.2500; neighbours 6 O at 2.06–2.30 Å
Li ×4 at 0.0000 0.5000 0.0000; neighbours 4 O at 2.18 Å
Ti ×8 at 0.7154 0.6600 0.1356; neighbours 6 O at 1.95–2.14 Å
P ×8 at 0.7309 0.3954 0.1293; neighbours 4 O at 1.51–1.56 Å
P ×4 at 0.0000 0.7055 0.2500; neighbours 4 O at 1.53 Å
O ×8 at 0.1580 0.1623 0.3953; neighbours 1 P at 1.54 Å, 1 Ti at 2.05 Å, 2 Li at 2.22–2.30 Å
O ×8 at 0.6564 0.5012 0.1091; neighbours 1 P at 1.55 Å, 1 Ti at 2.07 Å, 2 Li at 2.30–2.42 Å
O ×8 at 0.7193 0.3227 0.3163; neighbours 1 P at 1.56 Å, 2 Ti at 2.08–2.14 Å
O ×8 at 0.8706 0.4125 0.1921; neighbours 1 P at 1.51 Å, 2 Li at 2.06–2.18 Å
O ×8 at 0.8982 0.6297 0.2605; neighbours 1 P at 1.54 Å, 1 Ti at 1.95 Å, 1 Li at 2.19 Å
O ×8 at 0.9539 0.7748 0.0326; neighbours 1 P at 1.53 Å, 1 Ti at 1.96 Å, 1 Li at 2.25 Å
Volume 209.1 Å³ per formula unit, formation energy -55.33 eV per formula unit

---

Li7Ti2P7O24
Space group P2/c (No. 13), 80 atoms in the conventional cell
Cell: a = 15.403 Å, b = 5.038 Å, c = 11.678 Å, β = 98.88 °
Li ×4 at 0.4714 0.7507 0.4871; neighbours 4 O at 1.88–2.36 Å
Li ×4 at 0.3556 0.7545 0.1114; neighbours 4 O at 1.99–2.43 Å
Li ×4 at 0.1054 0.1266 0.4260; neighbours 4 O at 1.86–2.19 Å
Li ×2 at 0.0000 0.6980 0.2500; neighbours 4 O at 2.17–2.22 Å
Ti ×4 at 0.2178 0.6226 0.2932; neighbours 7 O at 1.99–2.29 Å
P ×2 at 0.5000 0.4229 0.2500; neighbours 4 O at 1.50–1.57 Å
P ×4 at 0.3599 0.1061 0.3323; neighbours 4 O at 1.49–1.63 Å
P ×4 at 0.2056 0.3706 0.0247; neighbours 4 O at 1.51–1.61 Å
P ×4 at 0.0976 0.1366 0.1773; neighbours 4 O at 1.49–1.63 Å
O ×4 at 0.4838 0.5691 0.1367; neighbours 1 P at 1.50 Å, 3 Li at 1.93–2.36 Å
O ×4 at 0.4190 0.2306 0.2416; neighbours 2 P at 1.57–1.63 Å
O ×4 at 0.4197 0.0824 0.4472; neighbours 1 P at 1.51 Å, 3 Li at 1.88–2.43 Å
O ×4 at 0.3319 0.8488 0.2698; neighbours 1 P at 1.52 Å, 1 Li at 2.00 Å, 1 Ti at 2.15 Å
O ×4 at 0.2711 0.2402 0.9584; neighbours 1 P at 1.51 Å, 1 Ti at 2.09 Å
O ×4 at 0.2863 0.2942 0.3395; neighbours 1 P at 1.49 Å, 1 Ti at 1.99 Å
O ×4 at 0.2473 0.5455 0.1228; neighbours 1 P at 1.51 Å, 1 Li at 1.99 Å, 1 Ti at 2.14 Å
O ×4 at 0.1582 0.1208 0.0752; neighbours 2 P at 1.61 Å, 1 Li at 2.19 Å
O ×4 at 0.1421 0.9581 0.2741; neighbours 1 P at 1.52 Å, 1 Ti at 2.05 Å, 1 Li at 2.12 Å
O ×4 at 0.1393 0.4924 0.4352; neighbours 1 P at 1.51 Å, 1 Li at 1.91 Å, 1 Ti at 2.29 Å
O ×4 at 0.1018 0.4276 0.2136; neighbours 1 P at 1.52 Å, 1 Ti at 2.12 Å, 1 Li at 2.17 Å
O ×4 at 0.0099 0.0295 0.1280; neighbours 1 P at 1.49 Å, 2 Li at 1.86–2.22 Å
Volume 447.7 Å³ per formula unit, formation energy -105.86 eV per formula unit

---

LiTiP4O12
Space group C2/c (No. 15), 72 atoms in the conventional cell
Cell: a = 15.377 Å, b = 7.208 Å, c = 9.539 Å, β = 123.02 °
Li ×4 at 0.0000 0.6982 0.7500; neighbours 6 O at 1.86–2.43 Å
Ti ×4 at 0.0000 0.1440 0.7500; neighbours 6 O at 2.01–2.08 Å
P ×8 at 0.3606 0.6714 0.3282; neighbours 4 O at 1.48–1.58 Å
P ×8 at 0.3691 0.0784 0.3673; neighbours 4 O at 1.46–1.59 Å
O ×8 at 0.8998 0.7135 0.2829; neighbours 1 P at 1.49 Å, 1 Ti at 2.01 Å
O ×8 at 0.3581 0.8833 0.2819; neighbours 2 P at 1.58 Å, 1 Li at 2.43 Å
O ×8 at 0.3836 0.6434 0.4988; neighbours 1 P at 1.48 Å, 1 Ti at 2.07 Å
O ×8 at 0.2479 0.6114 0.1902; neighbours 2 P at 1.56–1.59 Å
O ×8 at 0.0681 0.9147 0.7136; neighbours 1 P at 1.49 Å, 1 Li at 2.01 Å, 1 Ti at 2.08 Å
O ×8 at 0.0705 0.5670 0.9499; neighbours 1 P at 1.46 Å, 1 Li at 1.86 Å
Volume 221.6 Å³ per formula unit, formation energy -46.40 eV per formula unit

---

LiTiP4O12
Space group P2_1/c (No. 14), 72 atoms in the conventional cell
Cell: a = 9.072 Å, b = 9.610 Å, c = 11.233 Å, β = 118.98 °
Li ×4 at 0.1296 0.5578 0.6132; neighbours 4 O at 1.88–1.99 Å
Ti ×4 at 0.8153 0.8286 0.5334; neighbours 6 O at 1.97–2.47 Å
P ×4 at 0.7982 0.1651 0.4769; neighbours 4 O at 1.49–1.60 Å
P ×4 at 0.2953 0.1115 0.7870; neighbours 4 O at 1.48–1.59 Å
P ×4 at 0.4978 0.9969 0.3140; neighbours 4 O at 1.46–1.62 Å
P ×4 at 0.1146 0.8924 0.8438; neighbours 4 O at 1.48–1.60 Å
O ×4 at 0.9012 0.2394 0.4262; neighbours 1 P at 1.49 Å, 1 Li at 1.99 Å, 1 Ti at 2.47 Å
O ×4 at 0.7973 0.8226 0.3512; neighbours 1 P at 1.50 Å, 1 Ti at 1.97 Å
O ×4 at 0.5267 0.9361 0.1923; neighbours 2 P at 1.58–1.62 Å
O ×4 at 0.6117 0.1362 0.3571; neighbours 2 P at 1.60–1.62 Å
O ×4 at 0.6811 0.5315 0.2471; neighbours 1 P at 1.46 Å, 1 Li at 1.88 Å
O ×4 at 0.3126 0.1873 0.9073; neighbours 1 P at 1.48 Å, 1 Ti at 2.09 Å
O ×4 at 0.2154 0.9623 0.7784; neighbours 2 P at 1.57 Å
O ×4 at 0.4260 0.3973 0.0697; neighbours 1 P at 1.49 Å, 1 Ti at 2.03 Å
O ×4 at 0.2420 0.7725 0.9339; neighbours 2 P at 1.60 Å
O ×4 at 0.9115 0.4938 0.5690; neighbours 1 P at 1.48 Å, 2 Li at 1.89–1.96 Å
O ×4 at 0.8721 0.0345 0.5551; neighbours 1 P at 1.49 Å, 1 Ti at 2.03 Å
O ×4 at 0.0360 0.3221 0.7655; neighbours 1 P at 1.49 Å, 1 Ti at 1.99 Å
Volume 214.2 Å³ per formula unit, formation energy -45.88 eV per formula unit

---

LiTi2P2O9
Space group Pnma (No. 62), 56 atoms in the conventional cell
Cell: a = 13.918 Å, b = 6.346 Å, c = 7.493 Å
Li ×4 at 0.2682 0.2500 0.9534; neighbours 5 O at 1.94–2.43 Å
Ti ×4 at 0.3787 0.2500 0.3550; neighbours 6 O at 1.81–2.05 Å
Ti ×4 at 0.5000 0.0000 0.0000; neighbours 6 O at 1.98–2.08 Å
P ×4 at 0.4319 0.7500 0.3585; neighbours 4 O at 1.51–1.55 Å
P ×4 at 0.1900 0.2500 0.3814; neighbours 4 O at 1.53 Å
O ×8 at 0.8718 0.5500 0.6076; neighbours 1 P at 1.54 Å, 1 Ti at 1.98 Å, 1 Li at 2.43 Å
O ×4 at 0.9770 0.7500 0.3301; neighbours 1 P at 1.55 Å, 2 Ti at 2.06 Å
O ×4 at 0.4420 0.2500 0.1446; neighbours 3 Ti at 1.81–2.08 Å
O ×4 at 0.2529 0.2500 0.2114; neighbours 1 P at 1.55 Å, 1 Li at 1.94 Å, 1 Ti at 2.05 Å
O ×8 at 0.8672 0.9413 0.1217; neighbours 1 P at 1.52 Å, 1 Ti at 1.97 Å, 1 Li at 2.31 Å
O ×4 at 0.4870 0.2500 0.5066; neighbours 1 P at 1.51 Å, 1 Ti at 1.89 Å
O ×4 at 0.2327 0.7500 0.0270; neighbours 1 P at 1.53 Å, 1 Ti at 2.02 Å
Volume 165.5 Å³ per formula unit, formation energy -39.91 eV per formula unit

---

LiTiP4O12
Space group P2_1 (No. 4), 36 atoms in the conventional cell
Cell: a = 5.243 Å, b = 13.350 Å, c = 7.146 Å, β = 99.07 °
Li ×2 at 0.3305 0.0441 0.3737; neighbours 3 O at 1.81–2.05 Å
Ti ×2 at 0.5278 0.2187 0.0933; neighbours 6 O at 1.97–2.09 Å
P ×2 at 0.9916 0.0821 0.0008; neighbours 4 O at 1.49–1.57 Å
P ×2 at 0.0340 0.3656 0.1246; neighbours 4 O at 1.48–1.58 Å
P ×2 at 0.8460 0.6885 0.3172; neighbours 4 O at 1.46–1.61 Å
P ×2 at 0.8062 0.3336 0.4691; neighbours 4 O at 1.46–1.61 Å
O ×2 at 0.0030 0.2910 0.6422; neighbours 2 P at 1.59 Å
O ×2 at 0.9617 0.1277 0.7955; neighbours 2 P at 1.57–1.61 Å
O ×2 at 0.9989 0.8802 0.6606; neighbours 2 P at 1.58–1.61 Å
O ×2 at 0.8215 0.6353 0.4920; neighbours 1 P at 1.46 Å, 1 Li at 1.81 Å
O ×2 at 0.9421 0.4691 0.0310; neighbours 2 P at 1.57 Å
O ×2 at 0.7714 0.6209 0.8747; neighbours 1 P at 1.50 Å, 1 Li at 2.05 Å, 1 Ti at 2.08 Å
O ×2 at 0.8428 0.2914 0.0338; neighbours 1 P at 1.48 Å, 1 Ti at 2.02 Å
O ×2 at 0.7424 0.0899 0.0738; neighbours 1 P at 1.49 Å, 1 Ti at 2.07 Å
O ×2 at 0.6908 0.8480 0.8897; neighbours 1 P at 1.48 Å, 1 Ti at 2.09 Å
O ×2 at 0.6664 0.2469 0.3638; neighbours 1 P at 1.51 Å, 1 Ti at 1.99 Å
O ×2 at 0.6079 0.7120 0.1803; neighbours 1 P at 1.49 Å, 1 Ti at 1.97 Å
O ×2 at 0.6583 0.4143 0.5401; neighbours 1 P at 1.46 Å, 1 Li at 1.84 Å
Volume 247.0 Å³ per formula unit, formation energy -46.31 eV per formula unit

---

LiTiP4O12
Space group C2/c (No. 15), 72 atoms in the conventional cell
Cell: a = 14.967 Å, b = 7.817 Å, c = 9.237 Å, β = 119.75 °
Li ×4 at 0.0000 0.0000 0.0000; neighbours 4 O at 1.93–2.28 Å
Ti ×4 at 0.0000 0.3232 0.7500; neighbours 6 O at 2.02–2.08 Å
P ×8 at 0.8616 0.4346 0.3620; neighbours 4 O at 1.48–1.59 Å
P ×8 at 0.8497 0.8000 0.3960; neighbours 4 O at 1.47–1.59 Å
O ×8 at 0.9005 0.8151 0.2899; neighbours 1 P at 1.51 Å, 1 Ti at 2.02 Å, 1 Li at 2.28 Å
O ×8 at 0.8910 0.3067 0.4976; neighbours 1 P at 1.49 Å, 1 Ti at 2.08 Å
O ×8 at 0.7630 0.3741 0.1998; neighbours 2 P at 1.57 Å
O ×8 at 0.8249 0.6051 0.4110; neighbours 2 P at 1.59 Å
O ×8 at 0.5611 0.0222 0.6879; neighbours 1 P at 1.48 Å, 1 Ti at 2.03 Å
O ×8 at 0.5923 0.3863 0.9425; neighbours 1 P at 1.47 Å, 1 Li at 1.93 Å
Volume 234.6 Å³ per formula unit, formation energy -45.52 eV per formula unit